Relaxed crystal structure (calculated, ±0.03 eV/atom)

Sr2CoCuSO3
Space group P4/nmm (No. 129), 16 atoms in the conventional cell, origin choice 2
Cell: a = 3.869 Å, c = 15.559 Å
Sr ×2 at 0.2500 0.2500 0.1858
Sr ×2 at 0.2500 0.2500 0.4099
Co ×2 at 0.7500 0.7500 0.3121
Cu ×2 at 0.2500 0.7500 0.0000
S ×2 at 0.7500 0.7500 0.0918
O ×4 at 0.2500 0.7500 0.2889
O ×2 at 0.7500 0.7500 0.4317
Volume 116.5 Å³ per formula unit, formation energy -1.976 eV/atom